# Relaxed crystal structures (computed, machine-learned potential, ±0.07 eV/atom)

### Re3Ru
Space group Imm2 (No. 44), 8 atoms in the conventional cell
Cell: a = 2.736 Å, b = 8.774 Å, c = 4.769 Å
Re ×2 at 0.5000 0.0000 0.8297; neighbours 8 Re at 2.69–2.74 Å, 4 Ru at 2.72–2.77 Å
Re ×4 at 0.0000 0.2516 0.0006; neighbours 9 Re at 2.69–2.75 Å, 3 Ru at 2.69–2.72 Å
Ru ×2 at 0.5000 0.5000 0.8356; neighbours 10 Re at 2.69–2.77 Å, 2 Ru at 2.74 Å
Volume 57.2 Å³ per formula unit, formation energy −0.051 eV/atom

### ReRu3
Space group P6_3/mmc (No. 194), 8 atoms in the conventional cell
Cell: a = 5.422 Å, c = 4.294 Å
Re ×2 at 0.6667 0.3333 0.2500; neighbours 12 Ru at 2.65–2.71 Å
Ru ×6 at 0.3345 0.1673 0.7500; neighbours 4 Re at 2.65–2.71 Å, 8 Ru at 2.66–2.72 Å
Volume 54.7 Å³ per formula unit, formation energy −0.073 eV/atom
Same arrangement of atoms: LiHo3, NaTb3, Ag3As, Pd3Sb

### UReRuSi2
Space group I-4m2 (No. 119), 10 atoms in the conventional cell
Cell: a = 4.163 Å, c = 9.543 Å
U ×2 at 0.0000 0.0000 0.5000; neighbours 4 Ru at 3.17 Å, 4 Re at 3.17 Å, 10 Si at 3.18–3.57 Å, 4 U at 4.16 Å
Re ×2 at 0.0000 0.5000 0.2500; neighbours 4 Si at 2.40 Å, 4 Ru at 2.94 Å, 4 U at 3.17 Å
Si ×4 at 0.0000 0.0000 0.1259; neighbours 2 Ru at 2.40 Å, 2 Re at 2.40 Å, 1 Si at 2.40 Å, 5 U at 3.18–3.57 Å
Ru ×2 at 0.5000 0.0000 0.2500; neighbours 4 Si at 2.40 Å, 4 Re at 2.94 Å, 4 U at 3.17 Å
Volume 82.7 Å³ per formula unit, formation energy −0.526 eV/atom
Same arrangement of atoms: EuPdAuSi2, URuRhSi2, TbRuRhSi2